Relaxed crystal structures (computed, ±0.03 eV/atom)

NiLa2ReO6
Space group Fm-3m (No. 225), 40 atoms in the conventional cell
Cell: a = 7.877 Å
La ×8 at 0.2500 0.7500 0.2500; neighbours 12 O at 2.78 Å
Re ×4 at 0.0000 0.0000 0.0000; neighbours 6 O at 1.97 Å
Ni ×4 at 0.5000 0.0000 0.0000; neighbours 6 O at 1.97 Å
O ×24 at 0.0000 0.0000 0.2504; neighbours 1 Ni at 1.97 Å, 1 Re at 1.97 Å, 4 La at 2.78 Å
Volume 122.2 Å³ per formula unit, formation energy -2.503 eV/atom

---

NiLa2RhO6
Space group P2_1/c (No. 14), 20 atoms in the conventional cell
Cell: a = 5.519 Å, b = 5.607 Å, c = 9.545 Å, β = 125.21 °
La ×4 at 0.7391 0.4515 0.2494; neighbours 10 O at 2.39–3.20 Å
Ni ×2 at 0.5000 0.5000 0.5000; neighbours 6 O at 2.02–2.05 Å
Rh ×2 at 0.0000 0.5000 0.0000; neighbours 6 O at 1.98–2.01 Å
O ×4 at 0.6649 0.2057 0.4562; neighbours 1 Rh at 2.01 Å, 1 Ni at 2.04 Å, 3 La at 2.41–2.73 Å
O ×4 at 0.7543 0.7892 0.9571; neighbours 1 Rh at 2.00 Å, 1 Ni at 2.05 Å, 3 La at 2.42–2.73 Å
O ×4 at 0.8341 0.0155 0.2524; neighbours 1 Rh at 1.98 Å, 1 Ni at 2.02 Å, 4 La at 2.39–3.20 Å
Volume 120.7 Å³ per formula unit, formation energy -2.435 eV/atom

---

NiLa2RuO6
Space group P2_1/c (No. 14), 20 atoms in the conventional cell
Cell: a = 5.519 Å, b = 5.692 Å, c = 9.506 Å, β = 125.29 °
La ×4 at 0.2364 0.9469 0.7499; neighbours 10 O at 2.42–3.28 Å
Ni ×2 at 0.5000 0.5000 0.0000; neighbours 6 O at 2.03–2.07 Å
Ru ×2 at 0.0000 0.5000 0.5000; neighbours 6 O at 1.95–2.02 Å
O ×4 at 0.3263 0.5165 0.7444; neighbours 1 Ru at 1.95 Å, 1 Ni at 2.03 Å, 4 La at 2.42–3.28 Å
O ×4 at 0.8433 0.2083 0.5441; neighbours 1 Ru at 2.02 Å, 1 Ni at 2.06 Å, 3 La at 2.42–2.71 Å
O ×4 at 0.7481 0.7975 0.0422; neighbours 1 Ru at 2.02 Å, 1 Ni at 2.07 Å, 3 La at 2.42–2.71 Å
Volume 121.9 Å³ per formula unit, formation energy -2.506 eV/atom

---

NiLa3WS3O6
Space group P-3 (No. 147), 28 atoms in the conventional cell
Cell: a = 9.357 Å, c = 5.492 Å
La ×6 at 0.4054 0.3140 0.2511; neighbours 6 O at 2.42–2.70 Å, 4 S at 2.96–3.22 Å
Ni ×1 at 0.0000 0.0000 0.5000; neighbours 6 S at 2.30 Å
Ni ×1 at 0.0000 0.0000 0.0000; neighbours 6 S at 2.39 Å
W ×2 at 0.6667 0.3333 0.7513; neighbours 6 O at 1.92 Å
S ×6 at 0.9535 0.7779 0.7360; neighbours 2 Ni at 2.30–2.39 Å, 4 La at 2.96–3.22 Å
O ×6 at 0.6332 0.4715 0.5269; neighbours 1 W at 1.92 Å, 3 La at 2.42–2.70 Å
O ×6 at 0.3592 0.5227 0.0223; neighbours 1 W at 1.94 Å, 3 La at 2.46–2.64 Å
Volume 208.2 Å³ per formula unit, formation energy -2.652 eV/atom

---

Ni2LaSmO5
Space group P1 (No. 1), 144 atoms in the conventional cell
Cell: a = 10.771 Å, b = 11.097 Å, c = 17.332 Å, α = 108.67 °, β = 107.34 °, γ = 90.01 °
La: neighbours 9 O at 2.34–3.37 Å
Sm: neighbours 8 to 9 O at 2.26–3.29 Å
Ni: neighbours 4 to 6 O at 1.92–2.19 Å
O: neighbours 2 Ni at 1.92–2.19 Å, 0 to 4 Sm at 2.26–3.29 Å, 0 to 4 La at 2.34–3.37 Å
Volume 116.4 Å³ per formula unit, formation energy -2.540 eV/atom

---

Ni2LaSmO6
Space group P1 (No. 1), 40 atoms in the conventional cell
Cell: a = 7.596 Å, b = 7.621 Å, c = 7.634 Å, α = 90.47 °, β = 90.04 °, γ = 90.16 °
La ×1 at 0.9999 0.4820 0.0178; neighbours 12 O at 2.40–3.16 Å
La ×1 at 0.4998 0.5192 0.9831; neighbours 12 O at 2.36–3.26 Å
La ×1 at 0.5002 0.0132 0.9780; neighbours 12 O at 2.39–3.17 Å
La ×1 at 0.0004 0.9752 0.5133; neighbours 12 O at 2.38–3.29 Å
Sm ×1 at 0.0006 0.9815 0.0291; neighbours 10 O at 2.32–3.12 Å
Sm ×1 at 0.9993 0.4801 0.5295; neighbours 12 O at 2.31–3.24 Å
Sm ×1 at 0.5002 0.5198 0.4730; neighbours 12 O at 2.31–3.25 Å
Sm ×1 at 0.5006 0.0343 0.4804; neighbours 10 O at 2.34–3.11 Å
Ni ×1 at 0.7517 0.2523 0.2504; neighbours 6 O at 1.99–2.03 Å
Ni ×1 at 0.2504 0.2520 0.2517; neighbours 6 O at 1.89–1.92 Å
Ni ×1 at 0.7495 0.7507 0.2531; neighbours 6 O at 1.89–1.91 Å
Ni ×1 at 0.2516 0.7502 0.2536; neighbours 6 O at 1.99–2.02 Å
Ni ×1 at 0.7498 0.2488 0.7473; neighbours 6 O at 1.89–1.92 Å
Ni ×1 at 0.2494 0.2473 0.7487; neighbours 6 O at 1.99–2.02 Å
Ni ×1 at 0.7495 0.7501 0.7473; neighbours 6 O at 1.99–2.02 Å
Ni ×1 at 0.2492 0.7483 0.7476; neighbours 6 O at 1.89–1.91 Å
O ×1 at 0.7931 0.2079 0.9915; neighbours 2 Ni at 1.92–2.03 Å, 1 Sm at 2.36 Å, 3 La at 2.62–3.26 Å
O ×1 at 0.2066 0.2119 0.0073; neighbours 2 Ni at 1.92–2.02 Å, 1 Sm at 2.36 Å, 3 La at 2.59–3.23 Å
O ×1 at 0.7178 0.7853 0.0073; neighbours 2 Ni at 1.91–2.02 Å, 3 La at 2.41–3.16 Å, 1 Sm at 2.62 Å
O ×1 at 0.2819 0.7838 0.9931; neighbours 2 Ni at 1.91–2.02 Å, 3 La at 2.41–3.15 Å, 1 Sm at 2.63 Å
O ×1 at 0.7061 0.2910 0.5064; neighbours 2 Ni at 1.90–2.00 Å, 3 Sm at 2.36–2.65 Å, 1 La at 3.29 Å
O ×1 at 0.2950 0.2882 0.4933; neighbours 2 Ni at 1.89–2.01 Å, 3 Sm at 2.36–2.70 Å, 1 La at 3.27 Å
O ×1 at 0.7900 0.7036 0.4936; neighbours 2 Ni at 1.90–1.99 Å, 2 Sm at 2.35–2.61 Å, 1 La at 2.61 Å
O ×1 at 0.2088 0.7040 0.5072; neighbours 2 Ni at 1.89–2.00 Å, 2 Sm at 2.34–2.64 Å, 1 La at 2.61 Å
O ×1 at 0.7112 0.5078 0.2187; neighbours 2 Ni at 1.89–1.99 Å, 2 La at 2.41–2.68 Å, 2 Sm at 2.52–3.24 Å
O ×1 at 0.2892 0.4946 0.2184; neighbours 2 Ni at 1.89–1.99 Å, 2 La at 2.41–2.68 Å, 2 Sm at 2.52–3.24 Å
O ×1 at 0.7816 0.9954 0.2847; neighbours 2 Ni at 1.89–1.99 Å, 2 La at 2.42–3.17 Å, 2 Sm at 2.57–2.62 Å
O ×1 at 0.2181 0.0081 0.2843; neighbours 2 Ni at 1.89–1.99 Å, 2 La at 2.42–3.17 Å, 2 Sm at 2.56–2.62 Å
O ×1 at 0.7896 0.4924 0.7818; neighbours 2 Ni at 1.90–2.01 Å, 2 La at 2.41–2.69 Å, 2 Sm at 2.50–3.23 Å
O ×1 at 0.2074 0.5057 0.7820; neighbours 2 Ni at 1.90–2.01 Å, 2 La at 2.40–2.70 Å, 2 Sm at 2.50–3.25 Å
O ×1 at 0.7083 0.0057 0.7040; neighbours 2 Ni at 1.90–2.00 Å, 1 Sm at 2.34 Å, 2 La at 2.62–2.66 Å
O ×1 at 0.2929 0.9904 0.7039; neighbours 2 Ni at 1.91–2.01 Å, 1 Sm at 2.35 Å, 2 La at 2.62–2.66 Å
O ×1 at 0.0075 0.2916 0.2911; neighbours 2 Ni at 1.89–1.99 Å, 2 Sm at 2.31–3.08 Å, 2 La at 2.55–2.96 Å
O ×1 at 0.4940 0.2140 0.2207; neighbours 2 Ni at 1.89–1.99 Å, 2 La at 2.39–2.96 Å, 2 Sm at 2.42–3.01 Å
O ×1 at 0.9937 0.7319 0.2122; neighbours 2 Ni at 1.89–1.99 Å, 2 Sm at 2.37–3.10 Å, 2 La at 2.41–2.94 Å
O ×1 at 0.5068 0.7824 0.3006; neighbours 2 Ni at 1.90–1.99 Å, 2 Sm at 2.35–2.40 Å, 2 La at 3.04–3.13 Å
O ×1 at 0.9928 0.2246 0.7031; neighbours 2 Ni at 1.89–1.99 Å, 2 Sm at 2.36–3.12 Å, 2 La at 2.38–3.09 Å
O ×1 at 0.5067 0.2764 0.7886; neighbours 2 Ni at 1.89–1.99 Å, 2 La at 2.36–2.48 Å, 2 Sm at 2.98–3.05 Å
O ×1 at 0.0066 0.7956 0.7869; neighbours 2 Ni at 1.90–2.00 Å, 2 Sm at 2.32–3.09 Å, 2 La at 2.51–2.98 Å
O ×1 at 0.4922 0.7027 0.7154; neighbours 2 Ni at 1.89–2.00 Å, 2 Sm at 2.31–3.11 Å, 2 La at 2.49–3.09 Å
Volume 110.5 Å³ per formula unit, formation energy -2.483 eV/atom